Polymorphs of HNS3 (computed, ±7 meV/atom)

1) P2/c, 90.3 Å³ per formula unit, energy above the lowest 10 meV/atom
   H: 1 N at 1.02 Å
   S: 0 to 1 N at 1.67–1.68 Å, 1 to 2 S at 2.05–2.07 Å
   N: 1 H at 1.02 Å, 2 S at 1.67–1.68 Å

2) Pnma, 89.2 Å³ per formula unit, energy above the lowest 4 meV/atom
   H: 1 N at 1.02 Å
   S: 0 to 1 N at 1.67–1.69 Å, 1 to 2 S at 2.06 Å
   N: 1 H at 1.02 Å, 2 S at 1.67–1.69 Å

3) Pbca, 87.9 Å³ per formula unit, energy above the lowest 0 meV/atom
   H: 1 N at 1.01 Å
   S: 0 to 2 N at 1.67 Å, 0 to 2 S at 2.05–2.07 Å
   N: 1 H at 1.01 Å, 2 S at 1.67 Å

---

Polymorphs of HNS7

1) Pnma, 182.9 Å³ per formula unit, relative energy 31 meV/atom; a = 7.696 Å, b = 12.968 Å, c = 7.331 Å
   H (0.590, 0.750, 0.161): 1 N at 1.02 Å
   S (0.240, 0.406, 0.512): 2 S at 2.06–2.11 Å
   S (0.048, 0.381, 0.322): 2 S at 2.06 Å
   S (0.133, 0.250, 0.189): 2 S at 2.06 Å
   S (0.116, 0.135, 0.758): 1 N at 1.66 Å, 1 S at 2.11 Å
   N (0.972, 0.750, 0.275): 1 H at 1.02 Å, 2 S at 1.66 Å

2) Pnma, 191.4 Å³ per formula unit, relative energy 0 meV/atom; a = 7.728 Å, b = 13.056 Å, c = 7.588 Å
   H (0.385, 0.250, 0.192): 1 N at 1.02 Å
   S (0.115, 0.250, 0.796): 2 S at 2.06 Å
   S (0.160, 0.137, 0.244): 1 N at 1.67 Å, 1 S at 2.06 Å
   S (0.221, 0.082, 0.490): 2 S at 2.06 Å
   S (0.026, 0.124, 0.662): 2 S at 2.06 Å
   N (0.255, 0.250, 0.211): 1 H at 1.02 Å, 2 S at 1.67 Å

---

Polymorphs of He

A) Im-3m, 17.3 Å³ per formula unit, relative energy 0 meV/atom; a = 3.258 Å
   He (0.000, 0.000, 0.000): no near neighbours

B) P6/mmm, 21.5 Å³ per formula unit, relative energy 1 meV/atom; a = 2.961 Å, c = 2.835 Å
   He (0.000, 0.000, 0.000): no near neighbours

C) P6_3/mmc, 16.3 Å³ per formula unit, relative energy 0 meV/atom; a = 2.852 Å, c = 4.638 Å
   He (0.667, 0.333, 0.750): no near neighbours